Relaxed crystal structures (calculated, from a machine-learned potential, ±1.2 kcal/mol per atom)

Er2Fe17C2
Space group C2/m (No. 12), 42 atoms in the conventional cell
Cell: a = 9.649 Å, b = 8.525 Å, c = 6.484 Å, β = 98.76 °
Er ×4 at 0.8426 0.5000 0.6616; neighbours 2 C at 2.48 Å, 19 Fe at 3.04–3.33 Å, 1 Er at 3.95 Å
Fe ×4 at 0.5964 0.5000 0.9040; neighbours 13 Fe at 2.39–2.77 Å, 1 Er at 3.04 Å
Fe ×4 at 0.0000 0.7067 0.0000; neighbours 11 Fe at 2.44–3.52 Å, 2 Er at 3.04 Å
Fe ×8 at 0.1416 0.1428 0.2826; neighbours 1 C at 1.86 Å, 10 Fe at 2.42–2.72 Å, 2 Er at 3.07–3.14 Å
Fe ×4 at 0.1541 0.5000 0.8515; neighbours 9 Fe at 2.46–2.67 Å, 3 Er at 3.07–3.33 Å
Fe ×8 at 0.9027 0.7525 0.3427; neighbours 1 C at 1.92 Å, 9 Fe at 2.47–2.68 Å, 3 Er at 3.10–3.27 Å
Fe ×2 at 0.0000 0.0000 0.5000; neighbours 10 Fe at 2.43–2.64 Å, 2 Er at 3.31 Å
Fe ×4 at 0.7500 0.2500 0.0000; neighbours 10 Fe at 2.42–2.62 Å, 2 Er at 3.28 Å
C ×4 at 0.2500 0.2500 0.5000; neighbours 4 Fe at 1.86–1.92 Å, 2 Er at 2.48 Å
Volume 263.6 Å³ per formula unit, formation energy -20 kcal/mol

Er2Fe17C3
Space group R-3m (No. 166), 66 atoms in the conventional cell
Cell: a = 8.610 Å, c = 12.499 Å
Er ×6 at 0.3333 0.6667 0.3252; neighbours 3 C at 2.49 Å, 19 Fe at 3.07–3.32 Å, 1 Er at 3.96 Å
Fe ×9 at 0.8333 0.1667 0.1667; neighbours 10 Fe at 2.44–2.64 Å, 2 Er at 3.31 Å
Fe ×18 at 0.9501 0.6168 0.3333; neighbours 1 C at 1.86 Å, 10 Fe at 2.44–2.72 Å, 2 Er at 3.11 Å
Fe ×18 at 0.6727 0.8363 0.1799; neighbours 1 C at 1.92 Å, 9 Fe at 2.47–2.68 Å, 3 Er at 3.12–3.32 Å
Fe ×6 at 0.3333 0.6667 0.5708; neighbours 13 Fe at 2.40–2.72 Å, 1 Er at 3.07 Å
C ×9 at 0.5000 0.5000 0.0000; neighbours 4 Fe at 1.86–1.92 Å, 2 Er at 2.49 Å
Volume 267.5 Å³ per formula unit, formation energy -31 kcal/mol
Same arrangement of atoms: Y2Fe17C3, Sm2Fe17C3, Sm2Fe17B3, Nd2Fe17C3

Er2Fe14Ga3C2
Space group C2/m (No. 12), 42 atoms in the conventional cell
Cell: a = 9.735 Å, b = 8.523 Å, c = 6.534 Å, β = 99.09 °
Er ×4 at 0.8453 0.5000 0.6574; neighbours 2 C at 2.48 Å, 16 Fe at 3.02–3.30 Å, 3 Ga at 3.33–3.36 Å, 1 Er at 3.91 Å
Ga ×2 at 0.0000 0.0000 0.5000; neighbours 10 Fe at 2.45–2.66 Å, 2 Er at 3.36 Å
Ga ×4 at 0.7500 0.2500 0.0000; neighbours 10 Fe at 2.45–2.64 Å, 2 Er at 3.33 Å
Fe ×4 at 0.5927 0.5000 0.9052; neighbours 10 Fe at 2.35–2.82 Å, 3 Ga at 2.64–2.66 Å, 1 Er at 3.15 Å
Fe ×4 at 0.1551 0.5000 0.8470; neighbours 2 Ga at 2.47 Å, 7 Fe at 2.49–2.72 Å, 3 Er at 3.07–3.30 Å
Fe ×8 at 0.9027 0.7495 0.3462; neighbours 1 C at 1.92 Å, 2 Ga at 2.48–2.50 Å, 7 Fe at 2.49–2.70 Å, 3 Er at 3.05–3.25 Å
Fe ×4 at 0.0000 0.6992 0.0000; neighbours 2 Ga at 2.47 Å, 9 Fe at 2.51–3.40 Å, 2 Er at 3.02 Å
Fe ×8 at 0.1408 0.1441 0.2830; neighbours 1 C at 1.87 Å, 2 Ga at 2.45 Å, 8 Fe at 2.46–2.73 Å, 2 Er at 3.06–3.15 Å
C ×4 at 0.7500 0.7500 0.5000; neighbours 4 Fe at 1.87–1.92 Å, 2 Er at 2.48 Å
Volume 267.7 Å³ per formula unit, formation energy -66 kcal/mol

ErFeC6N6O5
Space group P-1 (No. 2), 38 atoms in the conventional cell
Cell: a = 7.269 Å, b = 7.403 Å, c = 13.121 Å, α = 89.52 °, β = 89.34 °, γ = 62.86 °
Er ×2 at 0.3407 0.3484 0.2485; neighbours 6 N at 2.33–2.35 Å, 1 O at 2.69 Å
Fe ×1 at 0.0000 0.0000 0.0000; neighbours 6 C at 1.91 Å
Fe ×1 at 0.0000 0.0000 0.5000; neighbours 6 C at 1.92 Å
C ×2 at 0.7522 0.0981 0.0807; neighbours 1 N at 1.16 Å, 1 Fe at 1.92 Å
C ×2 at 0.1240 0.7536 0.0776; neighbours 1 N at 1.16 Å, 1 Fe at 1.91 Å
C ×2 at 0.2405 0.8724 0.5849; neighbours 1 N at 1.16 Å, 1 Fe at 1.93 Å
C ×2 at 0.1101 0.1301 0.0903; neighbours 1 N at 1.16 Å, 1 Fe at 1.93 Å
C ×2 at 0.8763 0.2292 0.5904; neighbours 1 N at 1.16 Å, 1 Fe at 1.93 Å
C ×2 at 0.8780 0.8681 0.5836; neighbours 1 N at 1.16 Å, 1 Fe at 1.92 Å
N ×2 at 0.6060 0.1621 0.1328; neighbours 1 C at 1.16 Å, 1 Er at 2.34 Å
N ×2 at 0.1982 0.6065 0.1266; neighbours 1 C at 1.16 Å, 1 Er at 2.34 Å
N ×2 at 0.3826 0.7956 0.6381; neighbours 1 C at 1.16 Å, 1 Er at 2.34 Å
N ×2 at 0.1747 0.2097 0.1450; neighbours 1 C at 1.16 Å, 1 Er at 2.35 Å
N ×2 at 0.8020 0.3671 0.6452; neighbours 1 C at 1.16 Å, 1 Er at 2.34 Å
N ×2 at 0.8069 0.7887 0.6361; neighbours 1 C at 1.16 Å, 1 Er at 2.33 Å
O ×2 at 0.6114 0.5861 0.1407; neighbours 2 O at 1.25–1.28 Å
O ×2 at 0.2790 0.3943 0.5697; neighbours 1 O at 1.21 Å
O ×2 at 0.7398 0.6546 0.1320; neighbours 1 O at 1.25 Å
O ×2 at 0.6070 0.7754 0.4018; neighbours 1 O at 1.21 Å
O ×2 at 0.5935 0.5216 0.2294; neighbours 1 O at 1.28 Å, 1 Er at 2.69 Å
Volume 314.1 Å³ per formula unit, formation energy 11 kcal/mol

ErFeC6N6O4
Space group P2_1/m (No. 11), 36 atoms in the conventional cell
Cell: a = 7.192 Å, b = 13.329 Å, c = 7.317 Å, β = 116.82 °
Er ×2 at 0.6599 0.7500 0.3493; neighbours 6 N at 2.33 Å, 1 O at 2.97 Å
Fe ×2 at 0.0000 0.5000 0.0000; neighbours 6 C at 1.92 Å
C ×4 at 0.2407 0.5849 0.1279; neighbours 1 N at 1.16 Å, 1 Fe at 1.92 Å
C ×4 at 0.8818 0.5844 0.7621; neighbours 1 N at 1.16 Å, 1 Fe at 1.92 Å
C ×4 at 0.8695 0.5856 0.1194; neighbours 1 N at 1.16 Å, 1 Fe at 1.92 Å
N ×4 at 0.3826 0.6381 0.2069; neighbours 1 C at 1.16 Å, 1 Er at 2.33 Å
N ×4 at 0.8093 0.6368 0.6202; neighbours 1 C at 1.16 Å, 1 Er at 2.33 Å
N ×4 at 0.7953 0.6397 0.1926; neighbours 1 C at 1.16 Å, 1 Er at 2.33 Å
O ×4 at 0.6830 0.3255 0.3875; neighbours 2 O at 1.47 Å
O ×2 at 0.1644 0.7500 0.4852; neighbours 2 O at 1.47 Å
O ×2 at 0.4769 0.7500 0.6408; neighbours 2 O at 1.47 Å, 1 Er at 2.97 Å
Volume 313.0 Å³ per formula unit, formation energy 72 kcal/mol

ErFe2SiC
Space group Cmcm (No. 63), 20 atoms in the conventional cell
Cell: a = 3.681 Å, b = 10.457 Å, c = 6.749 Å
Er ×4 at 0.0000 0.4525 0.7500; neighbours 4 C at 2.55 Å, 3 Si at 2.93–2.95 Å, 10 Fe at 3.06–3.26 Å, 4 Er at 3.52–3.68 Å
Fe ×8 at 0.0000 0.1659 0.5614; neighbours 1 C at 1.78 Å, 3 Si at 2.34 Å, 3 Fe at 2.55–2.68 Å, 5 Er at 3.06–3.26 Å
Si ×4 at 0.5000 0.2323 0.7500; neighbours 6 Fe at 2.34 Å, 3 Er at 2.93–2.95 Å
C ×4 at 0.0000 0.0000 0.5000; neighbours 2 Fe at 1.78 Å, 4 Er at 2.55 Å
Volume 64.9 Å³ per formula unit, formation energy -59 kcal/mol

ErTiFe11C
Space group Imm2 (No. 44), 28 atoms in the conventional cell
Cell: a = 4.814 Å, b = 8.564 Å, c = 8.502 Å
Er ×2 at 0.0000 0.0000 0.9929; neighbours 2 C at 2.41 Å, 19 Fe at 2.96–3.30 Å, 1 Ti at 3.17 Å
Ti ×2 at 0.0000 0.0000 0.3654; neighbours 13 Fe at 2.37–2.93 Å, 1 Er at 3.17 Å
Fe ×2 at 0.5000 0.0000 0.7746; neighbours 1 C at 1.90 Å, 10 Fe at 2.45–2.70 Å, 2 Er at 3.04 Å
Fe ×2 at 0.5000 0.0000 0.2225; neighbours 1 C at 1.91 Å, 8 Fe at 2.48–2.66 Å, 2 Ti at 2.70 Å, 2 Er at 3.10 Å
Fe ×4 at 0.0000 0.2795 0.5021; neighbours 1 C at 1.89 Å, 9 Fe at 2.43–2.70 Å, 1 Ti at 2.66 Å, 2 Er at 3.06 Å
Fe ×8 at 0.7511 0.2480 0.7493; neighbours 9 Fe at 2.40–2.62 Å, 1 Ti at 2.66 Å, 2 Er at 3.20–3.30 Å
Fe ×2 at 0.0000 0.0000 0.6443; neighbours 1 Ti at 2.37 Å, 12 Fe at 2.60–2.96 Å, 1 Er at 2.96 Å
Fe ×4 at 0.5000 0.8583 0.5003; neighbours 11 Fe at 2.43–2.96 Å, 2 Ti at 2.93 Å, 1 Er at 3.07 Å
C ×2 at 0.5000 0.0000 0.9984; neighbours 4 Fe at 1.89–1.91 Å, 2 Er at 2.41 Å
Volume 175.3 Å³ per formula unit, formation energy -22 kcal/mol

Er3GaC
Space group Cm (No. 8), 10 atoms in the conventional cell
Cell: a = 8.109 Å, b = 7.800 Å, c = 5.627 Å, β = 92.51 °
Er ×4 at 0.2979 0.2770 0.4246; neighbours 1 C at 2.19 Å, 2 Ga at 2.81–2.89 Å, 8 Er at 3.48–4.34 Å
Er ×2 at 0.5754 0.0000 0.9795; neighbours 1 C at 2.19 Å, 2 Ga at 2.81–2.89 Å, 8 Er at 3.49–4.34 Å
Ga ×2 at 0.5182 0.0000 0.4829; neighbours 6 Er at 2.81–2.89 Å
C ×2 at 0.8099 0.0000 0.1889; neighbours 3 Er at 2.19 Å
Volume 177.8 Å³ per formula unit, formation energy 52 kcal/mol